Relaxed crystal structures (computed, from a machine-learned potential, ±0.05 eV/atom)

### Er3PbC
Space group I4mm (No. 107), 10 atoms in the conventional cell
Cell: a = 4.624 Å, c = 10.991 Å
Er ×4 at 0.0000 0.5000 0.0888; neighbours 2 C at 2.37 Å, 12 Er at 3.27–4.62 Å, 4 Pb at 3.52–3.66 Å
Er ×2 at 0.0000 0.0000 0.3374; neighbours 1 C at 2.20 Å, 4 Pb at 3.27 Å, 12 Er at 3.58–4.62 Å
Pb ×2 at 0.5000 0.5000 0.3474; neighbours 12 Er at 3.27–3.66 Å
C ×2 at 0.0000 0.0000 0.1370; neighbours 5 Er at 2.20–2.37 Å
Volume 117.5 Å³ per formula unit, formation energy -0.458 eV/atom

### Pd2CuGa
Space group I4/mmm (No. 139), 8 atoms in the conventional cell
Cell: a = 4.014 Å, c = 6.687 Å
Ga ×2 at 0.5000 0.5000 0.5000; neighbours 8 Pd at 2.61 Å, 4 Cu at 2.84 Å
Cu ×2 at 0.0000 0.0000 0.5000; neighbours 8 Pd at 2.61 Å, 4 Ga at 2.84 Å
Pd ×4 at 0.5000 0.0000 0.2500; neighbours 4 Cu at 2.61 Å, 4 Ga at 2.61 Å, 6 Pd at 2.84–3.34 Å
Volume 53.9 Å³ per formula unit, formation energy -0.586 eV/atom

### CaCoGe2O6
Space group C2/c (No. 15), 40 atoms in the conventional cell
Cell: a = 10.121 Å, b = 8.928 Å, c = 5.411 Å, β = 104.95 °
Ca ×4 at 0.5000 0.1963 0.7500; neighbours 8 O at 2.35–2.67 Å
Co ×4 at 0.5000 0.4107 0.2500; neighbours 6 O at 2.07–2.14 Å
Ge ×8 at 0.2851 0.0983 0.2269; neighbours 4 O at 1.71–1.80 Å
O ×8 at 0.1410 0.4702 0.0168; neighbours 2 Ge at 1.78–1.80 Å, 2 Ca at 2.60–2.67 Å
O ×8 at 0.1371 0.2370 0.6567; neighbours 1 Ge at 1.71 Å, 1 Co at 2.07 Å, 1 Ca at 2.36 Å
O ×8 at 0.1095 0.0920 0.1359; neighbours 1 Ge at 1.72 Å, 2 Co at 2.10–2.14 Å, 1 Ca at 2.35 Å
Volume 118.1 Å³ per formula unit, formation energy -2.225 eV/atom

---

### Rb2PtAs2
Space group Cmcm (No. 63), 20 atoms in the conventional cell
Cell: a = 6.569 Å, b = 14.667 Å, c = 6.129 Å
Rb ×4 at 0.0000 0.2943 0.7500; neighbours 2 Pt at 3.38 Å, 6 As at 3.44–3.60 Å, 8 Rb at 3.74–4.68 Å
Rb ×4 at 0.5000 0.4164 0.7500; neighbours 6 As at 3.47–3.71 Å, 6 Rb at 3.74–4.35 Å, 4 Pt at 3.83 Å
As ×8 at 0.6849 0.1067 0.7500; neighbours 1 As at 2.43 Å, 2 Pt at 2.50 Å, 6 Rb at 3.44–3.71 Å
Pt ×4 at 0.5000 0.0000 0.0000; neighbours 4 As at 2.50 Å, 2 Pt at 3.06 Å, 6 Rb at 3.38–3.83 Å
Volume 147.6 Å³ per formula unit, formation energy -0.522 eV/atom

---

### Mg5NdNi
Space group Cmcm (No. 63), 28 atoms in the conventional cell
Cell: a = 4.430 Å, b = 9.909 Å, c = 13.932 Å
Nd ×4 at 0.0000 0.1042 0.7500; neighbours 3 Ni at 2.83–3.07 Å, 12 Mg at 3.28–3.63 Å, 2 Nd at 4.43 Å
Mg ×8 at 0.0000 0.3987 0.8579; neighbours 2 Ni at 2.79 Å, 7 Mg at 3.01–3.21 Å, 3 Nd at 3.28–3.36 Å
Mg ×8 at 0.5000 0.2038 0.9235; neighbours 1 Ni at 2.67 Å, 9 Mg at 3.08–3.21 Å, 2 Nd at 3.42 Å
Mg ×4 at 0.0000 0.0000 0.0000; neighbours 10 Mg at 3.12–3.18 Å, 2 Nd at 3.63 Å
Ni ×4 at 0.5000 0.3188 0.7500; neighbours 6 Mg at 2.67–2.79 Å, 3 Nd at 2.83–3.07 Å
Volume 152.9 Å³ per formula unit, formation energy -0.135 eV/atom

---

### Na4Ga2Zr2Si3S3O24
Space group P1 (No. 1), 114 atoms in the conventional cell
Cell: a = 8.740 Å, b = 8.798 Å, c = 22.089 Å, α = 89.07 °, β = 88.23 °, γ = 60.71 °
Na: neighbours 4 to 8 O at 2.19–2.97 Å
Zr: neighbours 6 to 7 O at 1.91–2.40 Å
Ga: neighbours 4 to 6 O at 1.78–2.28 Å
Si: neighbours 4 O at 1.59–1.66 Å
S: neighbours 4 O at 1.44–1.51 Å
O: neighbours 0 to 1 Si at 1.59–1.66 Å, 0 to 1 Ga at 1.78–2.28 Å, 0 to 2 Na at 2.19–2.97 Å, 0 to 1 Zr at 1.91–2.40 Å, 0 to 1 S at 1.44–1.51 Å
Volume 493.6 Å³ per formula unit, formation energy -2.487 eV/atom